Crystal structures (calculated, machine-learned potential, ±0.05 eV/atom)

NaNi4H9C3O15
Space group P6_3 (No. 173), 64 atoms in the conventional cell
Cell: a = 10.271 Å, c = 6.048 Å
Na ×2 at 0.0000 0.0000 0.8772; neighbours 6 O at 2.30–2.32 Å
Ni ×6 at 0.5143 0.5126 0.7496; neighbours 6 O at 2.01–2.15 Å
Ni ×2 at 0.6667 0.3333 0.6373; neighbours 6 O at 2.03–2.10 Å
H ×6 at 0.7889 0.7609 0.6542; neighbours 1 O at 0.97 Å
H ×6 at 0.9170 0.7227 0.6321; neighbours 1 O at 0.96 Å
H ×6 at 0.7178 0.5558 0.4342; neighbours 1 O at 0.97 Å
C ×6 at 0.7819 0.5630 0.0066; neighbours 3 O at 1.27–1.29 Å
O ×6 at 0.8956 0.8040 0.6252; neighbours 2 H at 0.96 Å, 2 Na at 2.30–2.32 Å
O ×6 at 0.6637 0.5770 0.0079; neighbours 1 C at 1.29 Å, 2 Ni at 2.05–2.15 Å
O ×6 at 0.6193 0.4810 0.4865; neighbours 1 H at 0.97 Å, 3 Ni at 2.01–2.04 Å
O ×6 at 0.8625 0.5961 0.1798; neighbours 1 C at 1.27 Å, 1 Ni at 2.03 Å
O ×6 at 0.8173 0.5191 0.8281; neighbours 1 C at 1.29 Å, 2 Ni at 2.10 Å
Volume 276.3 Å³ per formula unit, formation energy -1.370 eV/atom

CdAs2
Space group I4_122 (No. 98), 12 atoms in the conventional cell
Cell: a = 7.913 Å, c = 4.681 Å
Cd ×4 at 0.0000 0.5000 0.2500; neighbours 4 As at 2.68 Å
As ×8 at 0.9415 0.7500 0.6250; neighbours 2 As at 2.44 Å, 2 Cd at 2.68 Å
Volume 73.3 Å³ per formula unit, formation energy -0.109 eV/atom

Cr4P3O12
Space group P1 (No. 1), 38 atoms in the conventional cell
Cell: a = 6.349 Å, b = 8.727 Å, c = 8.729 Å, α = 90.50 °, β = 106.35 °, γ = 106.44 °
Cr ×1 at 0.8608 0.6297 0.9359; neighbours 6 O at 1.96–2.26 Å
Cr ×1 at 0.1266 0.3847 0.0628; neighbours 6 O at 1.95–2.07 Å
Cr ×1 at 0.7632 0.4938 0.5071; neighbours 4 O at 1.98–2.02 Å
Cr ×1 at 0.2503 0.2205 0.7797; neighbours 6 O at 2.10–2.51 Å
Cr ×1 at 0.3728 0.9378 0.6153; neighbours 6 O at 1.95–2.07 Å
Cr ×1 at 0.2368 0.4984 0.5007; neighbours 4 O at 1.95–2.04 Å
Cr ×1 at 0.6376 0.0629 0.3694; neighbours 6 O at 1.96–2.25 Å
Cr ×1 at 0.7499 0.7707 0.2294; neighbours 6 O at 2.01–2.43 Å
P ×1 at 0.6352 0.3570 0.1351; neighbours 4 O at 1.49–1.56 Å
P ×1 at 0.7515 0.2800 0.7198; neighbours 4 O at 1.54–1.55 Å
P ×1 at 0.3594 0.6475 0.8633; neighbours 4 O at 1.51–1.56 Å
P ×1 at 0.2488 0.7143 0.2858; neighbours 4 O at 1.51–1.57 Å
P ×1 at 0.8644 0.8642 0.6426; neighbours 4 O at 1.49–1.56 Å
P ×1 at 0.1407 0.1375 0.3531; neighbours 4 O at 1.51–1.56 Å
O ×1 at 0.3511 0.8032 0.7910; neighbours 1 P at 1.51 Å, 1 Cr at 1.95 Å
O ×1 at 0.9087 0.0104 0.3314; neighbours 1 P at 1.53 Å, 2 Cr at 2.01–2.11 Å
O ×1 at 0.7690 0.2677 0.5483; neighbours 1 P at 1.54 Å, 2 Cr at 2.02–2.17 Å
O ×1 at 0.9692 0.2559 0.8403; neighbours 1 P at 1.55 Å, 2 Cr at 2.07–2.10 Å
O ×1 at 0.7378 0.4527 0.7296; neighbours 1 P at 1.54 Å, 2 Cr at 2.02–2.17 Å
O ×1 at 0.8199 0.4134 0.0451; neighbours 1 P at 1.56 Å, 2 Cr at 2.00–2.11 Å
O ×1 at 0.3123 0.5107 0.7342; neighbours 1 P at 1.54 Å, 2 Cr at 1.95–2.50 Å
O ×1 at 0.4005 0.3498 0.0115; neighbours 1 P at 1.56 Å, 2 Cr at 2.01–2.13 Å
O ×1 at 0.2293 0.5309 0.2689; neighbours 1 P at 1.57 Å, 2 Cr at 2.03 Å
O ×1 at 0.0992 0.9888 0.6503; neighbours 1 P at 1.56 Å, 2 Cr at 2.01–2.13 Å
O ×1 at 0.1482 0.2091 0.1969; neighbours 1 P at 1.51 Å, 1 Cr at 1.95 Å
O ×1 at 0.1889 0.2671 0.4896; neighbours 1 P at 1.54 Å, 2 Cr at 1.95–2.51 Å
O ×1 at 0.6337 0.1955 0.1889; neighbours 1 P at 1.49 Å, 1 Cr at 1.96 Å
O ×1 at 0.4623 0.8115 0.2485; neighbours 1 P at 1.51 Å, 2 Cr at 2.01–2.25 Å
O ×1 at 0.8663 0.8105 0.8042; neighbours 1 P at 1.49 Å, 1 Cr at 1.96 Å
O ×1 at 0.2652 0.7326 0.4686; neighbours 1 P at 1.57 Å, 2 Cr at 2.02 Å
O ×1 at 0.5320 0.1610 0.7434; neighbours 1 P at 1.55 Å, 2 Cr at 2.07–2.10 Å
O ×1 at 0.0371 0.7527 0.1873; neighbours 1 P at 1.51 Å, 2 Cr at 2.01–2.26 Å
O ×1 at 0.8137 0.7283 0.5120; neighbours 1 P at 1.54 Å, 2 Cr at 1.98–2.43 Å
O ×1 at 0.6786 0.9529 0.5859; neighbours 1 P at 1.56 Å, 2 Cr at 2.00–2.11 Å
O ×1 at 0.5915 0.6695 0.9900; neighbours 1 P at 1.53 Å, 2 Cr at 2.01–2.11 Å
O ×1 at 0.6872 0.4878 0.2710; neighbours 1 P at 1.54 Å, 2 Cr at 1.98–2.43 Å
O ×1 at 0.1730 0.5894 0.9520; neighbours 1 P at 1.56 Å, 2 Cr at 2.03–2.08 Å
O ×1 at 0.3275 0.0493 0.4110; neighbours 1 P at 1.56 Å, 2 Cr at 2.03–2.07 Å
Volume 221.5 Å³ per formula unit, formation energy -2.349 eV/atom

Ba2Zn2P2TeO11
Space group P2_1/c (No. 14), 72 atoms in the conventional cell
Cell: a = 6.970 Å, b = 16.072 Å, c = 9.758 Å, β = 106.17 °
Ba ×4 at 0.2419 0.4054 0.9656; neighbours 10 O at 2.60–3.26 Å
Ba ×4 at 0.7768 0.2598 0.1139; neighbours 9 O at 2.66–3.06 Å
Zn ×4 at 0.0669 0.4570 0.2992; neighbours 4 O at 1.92–1.97 Å
Zn ×4 at 0.3152 0.1440 0.0819; neighbours 4 O at 1.92–1.99 Å
Te ×4 at 0.3347 0.5557 0.6123; neighbours 3 O at 1.82–1.91 Å
P ×4 at 0.2947 0.2858 0.2740; neighbours 4 O at 1.52–1.55 Å
P ×4 at 0.2726 0.6018 0.1625; neighbours 4 O at 1.52–1.56 Å
O ×4 at 0.2091 0.1992 0.2189; neighbours 1 P at 1.55 Å, 1 Zn at 1.92 Å, 2 Ba at 2.89–3.06 Å
O ×4 at 0.1187 0.3475 0.2246; neighbours 1 P at 1.55 Å, 1 Zn at 1.97 Å, 2 Ba at 2.72–3.03 Å
O ×4 at 0.1261 0.6749 0.1248; neighbours 1 P at 1.53 Å, 3 Ba at 2.79–2.80 Å
O ×4 at 0.1483 0.5204 0.1533; neighbours 1 P at 1.56 Å, 1 Zn at 1.96 Å, 2 Ba at 2.80–2.90 Å
O ×4 at 0.3935 0.5949 0.0550; neighbours 1 P at 1.52 Å, 3 Ba at 2.60–3.26 Å
O ×4 at 0.4609 0.3117 0.2095; neighbours 1 P at 1.52 Å, 2 Ba at 2.75–2.87 Å
O ×4 at 0.4048 0.6120 0.3175; neighbours 1 P at 1.55 Å, 1 Zn at 1.99 Å, 1 Ba at 2.86 Å
O ×4 at 0.3675 0.2808 0.4378; neighbours 1 P at 1.54 Å, 1 Zn at 1.96 Å, 2 Ba at 2.96–3.15 Å
O ×4 at 0.2427 0.4631 0.4888; neighbours 1 Te at 1.91 Å, 2 Zn at 1.92–1.95 Å
O ×4 at 0.2173 0.5174 0.7515; neighbours 1 Te at 1.87 Å, 1 Zn at 1.95 Å, 1 Ba at 2.73 Å
O ×4 at 0.1425 0.6320 0.5338; neighbours 1 Te at 1.82 Å, 1 Ba at 2.66 Å
Volume 262.4 Å³ per formula unit, formation energy -2.559 eV/atom

Mg6CoFeO8
Space group P4/mmm (No. 123), 16 atoms in the conventional cell
Cell: a = 4.204 Å, c = 8.438 Å
Mg ×1 at 0.0000 0.0000 0.5000; neighbours 6 O at 2.07–2.10 Å
Mg ×1 at 0.5000 0.5000 0.5000; neighbours 6 O at 2.09 Å
Mg ×4 at 0.0000 0.5000 0.2509; neighbours 6 O at 2.10 Å
Fe ×1 at 0.0000 0.0000 0.0000; neighbours 6 O at 2.10–2.15 Å
Co ×1 at 0.5000 0.5000 0.0000; neighbours 6 O at 2.10–2.13 Å
O ×2 at 0.0000 0.0000 0.2544; neighbours 5 Mg at 2.07–2.10 Å, 1 Fe at 2.15 Å
O ×2 at 0.5000 0.5000 0.2524; neighbours 5 Mg at 2.09 Å, 1 Co at 2.13 Å
O ×2 at 0.0000 0.5000 0.0000; neighbours 2 Co at 2.10 Å, 2 Fe at 2.10 Å, 2 Mg at 2.12 Å
O ×2 at 0.0000 0.5000 0.5000; neighbours 6 Mg at 2.10 Å
Volume 149.2 Å³ per formula unit, formation energy -2.667 eV/atom

SbN5S5Cl6
Space group Fdd2 (No. 43), 272 atoms in the conventional cell
Cell: a = 17.866 Å, b = 45.742 Å, c = 7.284 Å
Sb ×16 at 0.8365 0.9377 0.0026; neighbours 6 Cl at 2.36–2.38 Å
S ×16 at 0.6118 0.9036 0.4676; neighbours 2 N at 1.56–1.58 Å
S ×16 at 0.7143 0.6393 0.5612; neighbours 2 N at 1.56 Å
S ×16 at 0.9821 0.5611 0.0845; neighbours 2 N at 1.56 Å
S ×16 at 0.6043 0.9834 0.8593; neighbours 2 N at 1.55–1.57 Å
S ×16 at 0.9053 0.7856 0.2480; neighbours 2 N at 1.56–1.58 Å
N ×16 at 0.7333 0.6589 0.7317; neighbours 2 S at 1.56 Å
N ×16 at 0.9225 0.5923 0.6633; neighbours 2 S at 1.56 Å
N ×16 at 0.8806 0.5372 0.6935; neighbours 2 S at 1.55 Å
N ×16 at 0.8080 0.7831 0.7605; neighbours 2 S at 1.57 Å
N ×16 at 0.8529 0.5665 0.4026; neighbours 2 S at 1.58 Å
Cl ×16 at 0.8426 0.9164 0.2997; neighbours 1 Sb at 2.38 Å
Cl ×16 at 0.7336 0.5234 0.1336; neighbours 1 Sb at 2.37 Å
Cl ×16 at 0.8303 0.9604 0.7121; neighbours 1 Sb at 2.36 Å
Cl ×16 at 0.9749 0.8378 0.6883; neighbours 1 Sb at 2.36 Å
Cl ×16 at 0.8418 0.6488 0.1324; neighbours 1 Sb at 2.36 Å
Cl ×16 at 0.9487 0.9639 0.0632; neighbours 1 Sb at 2.38 Å
Volume 372.0 Å³ per formula unit, formation energy 0.064 eV/atom

Ge3Sb2Te6
Space group P1 (No. 1), 11 atoms in the conventional cell
Cell: a = 6.028 Å, b = 7.226 Å, c = 8.729 Å, α = 106.75 °, β = 92.53 °, γ = 113.20 °
Ge ×1 at 0.6764 0.3337 0.3313; neighbours 3 Te at 2.84 Å
Ge ×1 at 0.0203 0.0087 0.4822; neighbours 4 Te at 2.72–3.08 Å
Ge ×1 at 0.3329 0.6439 0.6625; neighbours 4 Te at 2.80–3.04 Å
Sb ×1 at 0.3618 0.6828 0.1375; neighbours 5 Te at 2.74–3.21 Å
Sb ×1 at 0.6936 0.3468 0.8052; neighbours 5 Te at 2.79–3.30 Å
Te ×1 at 0.1471 0.3300 0.3543; neighbours 3 Ge at 2.72–2.85 Å
Te ×1 at 0.4775 0.9840 0.5071; neighbours 2 Ge at 2.83–3.00 Å, 2 Sb at 2.90–3.19 Å
Te ×1 at 0.1586 0.3146 0.8350; neighbours 3 Sb at 2.91–3.17 Å, 2 Ge at 3.04–3.08 Å
Te ×1 at 0.4854 0.0152 0.0174; neighbours 1 Sb at 2.74 Å, 1 Ge at 2.85 Å
Te ×1 at 0.8173 0.6806 0.6795; neighbours 1 Sb at 2.79 Å, 1 Ge at 2.82 Å
Te ×1 at 0.8291 0.6597 0.1881; neighbours 2 Ge at 2.83 Å, 3 Sb at 2.91–3.30 Å
Volume 329.2 Å³ per formula unit, formation energy -0.041 eV/atom

Mg2HPO5
Space group P1 (No. 1), 54 atoms in the conventional cell
Cell: a = 4.721 Å, b = 11.274 Å, c = 11.274 Å, α = 119.92 °, β = 91.26 °, γ = 91.24 °
Mg ×1 at 0.0851 0.4769 0.3299; neighbours 6 O at 2.01–2.27 Å
Mg ×1 at 0.0839 0.6692 0.1488; neighbours 6 O at 2.00–2.31 Å
Mg ×1 at 0.1102 0.8532 0.5240; neighbours 6 O at 2.01–2.33 Å
Mg ×1 at 0.1105 0.5239 0.8532; neighbours 6 O at 2.01–2.33 Å
Mg ×1 at 0.0842 0.1487 0.6692; neighbours 6 O at 2.00–2.30 Å
Mg ×1 at 0.0850 0.3298 0.4769; neighbours 6 O at 2.01–2.27 Å
Mg ×1 at 0.5558 0.3138 0.1713; neighbours 6 O at 1.99–2.19 Å
Mg ×1 at 0.5415 0.8220 0.1452; neighbours 5 O at 1.99–2.14 Å
Mg ×1 at 0.5928 0.8550 0.6818; neighbours 6 O at 2.01–2.30 Å
Mg ×1 at 0.5930 0.6815 0.8550; neighbours 6 O at 2.01–2.30 Å
Mg ×1 at 0.5421 0.1451 0.8219; neighbours 5 O at 1.99–2.14 Å
Mg ×1 at 0.5552 0.1712 0.3135; neighbours 6 O at 1.99–2.19 Å
P ×1 at 0.6060 0.6654 0.3324; neighbours 4 O at 1.53–1.56 Å
P ×1 at 0.6061 0.3323 0.6654; neighbours 4 O at 1.53–1.56 Å
P ×1 at 0.0351 0.9986 0.3486; neighbours 4 O at 1.53 Å
P ×1 at 0.0610 0.6486 0.6487; neighbours 4 O at 1.53 Å
P ×1 at 0.0355 0.3485 0.9986; neighbours 4 O at 1.53 Å
P ×1 at 0.8176 0.0379 0.0375; neighbours 3 H at 1.38–1.48 Å, 2 O at 1.56–1.87 Å
H ×1 at 0.5752 0.0009 0.5476; neighbours 1 O at 0.97 Å
H ×1 at 0.5468 0.4345 0.4346; neighbours 1 O at 0.97 Å
H ×1 at 0.5755 0.5476 0.0009; neighbours 1 O at 0.97 Å
H ×1 at 0.9663 0.9488 0.0633; neighbours 1 P at 1.38 Å
H ×1 at 0.6452 0.9257 0.9238; neighbours 1 P at 1.48 Å
H ×1 at 0.9715 0.0636 0.9497; neighbours 1 P at 1.38 Å
O ×1 at 0.2442 0.9972 0.8096; neighbours 1 O at 1.55 Å, 2 Mg at 2.11–2.30 Å
O ×1 at 0.0427 0.1777 0.1780; neighbours 1 O at 1.47 Å, 1 P at 1.87 Å
O ×1 at 0.2443 0.8099 0.9972; neighbours 1 O at 1.55 Å, 2 Mg at 2.10–2.30 Å
O ×1 at 0.7092 0.5199 0.2763; neighbours 1 P at 1.53 Å, 2 Mg at 2.01–2.11 Å
O ×1 at 0.7120 0.7220 0.2422; neighbours 1 P at 1.53 Å, 2 Mg at 2.01–2.08 Å
O ×1 at 0.7269 0.7563 0.4785; neighbours 1 P at 1.53 Å, 2 Mg at 2.01–2.11 Å
O ×1 at 0.7270 0.4784 0.7563; neighbours 1 P at 1.53 Å, 2 Mg at 2.01–2.11 Å
O ×1 at 0.7123 0.2421 0.7220; neighbours 1 P at 1.53 Å, 2 Mg at 2.01–2.08 Å
O ×1 at 0.7089 0.2762 0.5199; neighbours 1 P at 1.53 Å, 2 Mg at 2.01–2.12 Å
O ×1 at 0.7591 0.9948 0.2716; neighbours 1 P at 1.54 Å, 2 Mg at 1.99–2.07 Å
O ×1 at 0.8049 0.7280 0.7281; neighbours 1 P at 1.54 Å, 2 Mg at 2.03 Å
O ×1 at 0.7595 0.2715 0.9947; neighbours 1 P at 1.54 Å, 2 Mg at 1.99–2.07 Å
O ×1 at 0.2090 0.3851 0.1290; neighbours 1 P at 1.53 Å, 2 Mg at 1.99–2.07 Å
O ×1 at 0.2078 0.8717 0.2654; neighbours 1 P at 1.53 Å, 2 Mg at 2.00–2.05 Å
O ×1 at 0.2412 0.7331 0.6043; neighbours 1 P at 1.53 Å, 2 Mg at 2.01–2.07 Å
O ×1 at 0.2413 0.6042 0.7331; neighbours 1 P at 1.53 Å, 2 Mg at 2.01–2.07 Å
O ×1 at 0.2083 0.2654 0.8717; neighbours 1 P at 1.53 Å, 2 Mg at 2.00–2.05 Å
O ×1 at 0.2089 0.1289 0.3853; neighbours 1 P at 1.53 Å, 2 Mg at 1.99–2.07 Å
O ×1 at 0.9590 0.0007 0.4815; neighbours 1 P at 1.54 Å, 2 Mg at 2.00–2.08 Å
O ×1 at 0.9538 0.5179 0.5180; neighbours 1 P at 1.54 Å, 2 Mg at 2.05 Å
O ×1 at 0.9594 0.4815 0.0008; neighbours 1 P at 1.54 Å, 2 Mg at 2.00–2.08 Å
O ×1 at 0.2764 0.6637 0.3302; neighbours 1 P at 1.56 Å, 3 Mg at 2.25–2.33 Å
O ×1 at 0.2765 0.3302 0.6638; neighbours 1 P at 1.56 Å, 3 Mg at 2.25–2.33 Å
O ×1 at 0.9795 0.9952 0.7249; neighbours 1 O at 1.55 Å, 3 Mg at 2.14–2.27 Å
O ×1 at 0.8824 0.2869 0.2871; neighbours 1 O at 1.47 Å, 4 Mg at 2.12–2.14 Å
O ×1 at 0.9798 0.7249 0.9951; neighbours 1 O at 1.55 Å, 3 Mg at 2.14–2.27 Å
O ×1 at 0.4459 0.9978 0.6114; neighbours 1 H at 0.97 Å, 4 Mg at 2.09–2.30 Å
O ×1 at 0.3952 0.3738 0.3739; neighbours 1 H at 0.97 Å, 4 Mg at 2.09–2.19 Å
O ×1 at 0.4462 0.6115 0.9978; neighbours 1 H at 0.97 Å, 4 Mg at 2.09–2.31 Å
O ×1 at 0.5452 0.1111 0.1106; neighbours 1 P at 1.56 Å, 2 Mg at 2.03 Å
Volume 86.6 Å³ per formula unit, formation energy -2.365 eV/atom